## Crystal structures (computed, ±4 kJ/mol per atom)

Tl2TeCl6
Space group Fm-3m (No. 225), 36 atoms in the conventional cell
Cell: a = 9.949 Å
Tl ×8; neighbours 12 Cl at 3.52 Å
Te ×4; neighbours 6 Cl at 2.52 Å
Cl ×24; neighbours 1 Te at 2.52 Å, 4 Tl at 3.52 Å
Volume 246.2 Å³ per formula unit, formation energy -763 kJ/mol

---

ZrTe2Cl12
Space group R-3c (No. 167), 270 atoms in the conventional cell
Cell: a = 11.185 Å, c = 69.766 Å
Zr ×12; neighbours 6 Cl at 2.47 Å
Zr ×6; neighbours 6 Cl at 2.46 Å
Te ×36; neighbours 3 Cl at 2.31 Å
Cl ×36; neighbours 1 Te at 2.32 Å
Cl ×36; neighbours 1 Te at 2.31 Å
Cl ×36; neighbours 1 Zr at 2.46 Å
Cl ×36; neighbours 1 Te at 2.31 Å
Cl ×36; neighbours 1 Zr at 2.47 Å
Cl ×36; neighbours 1 Zr at 2.47 Å
Volume 419.9 Å³ per formula unit, formation energy -1662 kJ/mol

---

ThCl2
Space group I4_1/amd (No. 141), 24 atoms in the conventional cell
Cell: a = 8.118 Å, c = 9.098 Å
Th ×8; neighbours 6 Cl at 2.84–2.88 Å
Cl ×16; neighbours 3 Th at 2.84–2.88 Å
Volume 74.9 Å³ per formula unit, formation energy -553 kJ/mol

---

TiCl3
Space group C2 (No. 5), 48 atoms in the conventional cell
Cell: a = 6.061 Å, b = 10.746 Å, c = 17.468 Å, β = 90.44 °
Ti ×4; neighbours 6 Cl at 2.37–2.49 Å
Ti ×2; neighbours 6 Cl at 2.37–2.49 Å
Ti ×4; neighbours 6 Cl at 2.37–2.49 Å
Ti ×2; neighbours 6 Cl at 2.37–2.49 Å
Cl ×4; neighbours 2 Ti at 2.37–2.49 Å
Cl ×4; neighbours 2 Ti at 2.40 Å
Cl ×4; neighbours 2 Ti at 2.37–2.49 Å
Cl ×4; neighbours 2 Ti at 2.37–2.49 Å
Cl ×4; neighbours 2 Ti at 2.37–2.49 Å
Cl ×4; neighbours 2 Ti at 2.40 Å
Cl ×4; neighbours 2 Ti at 2.37–2.49 Å
Cl ×4; neighbours 2 Ti at 2.37–2.49 Å
Cl ×4; neighbours 2 Ti at 2.41 Å
Volume 94.8 Å³ per formula unit, formation energy -722 kJ/mol

---

TiCl3
Space group C2/m (No. 12), 16 atoms in the conventional cell
Cell: a = 6.045 Å, b = 10.751 Å, c = 5.863 Å, β = 90.27 °
Ti ×4; neighbours 6 Cl at 2.37–2.49 Å
Cl ×8; neighbours 2 Ti at 2.37–2.49 Å
Cl ×4; neighbours 2 Ti at 2.41 Å
Volume 95.3 Å³ per formula unit, formation energy -721 kJ/mol

---

TiCl3
Space group P-1 (No. 2), 8 atoms in the conventional cell
Cell: a = 6.067 Å, b = 6.173 Å, c = 6.764 Å, α = 63.47 °, β = 63.84 °, γ = 60.58 °
Ti ×2; neighbours 6 Cl at 2.37–2.49 Å
Cl ×2; neighbours 2 Ti at 2.37–2.49 Å
Cl ×2; neighbours 2 Ti at 2.41 Å
Cl ×2; neighbours 2 Ti at 2.37–2.49 Å
Volume 94.6 Å³ per formula unit, formation energy -722 kJ/mol

---

TiCl2
Space group P-3m1 (No. 164), 3 atoms in the conventional cell
Cell: a = 3.681 Å, c = 5.772 Å
Ti ×1; neighbours 6 Cl at 2.54 Å
Cl ×2; neighbours 3 Ti at 2.54 Å
Volume 67.7 Å³ per formula unit, formation energy -504 kJ/mol

---

Ti7Cl16
Space group Pnnm (No. 58), 46 atoms in the conventional cell
Cell: a = 9.963 Å, b = 14.338 Å, c = 6.769 Å
Ti ×2; neighbours 6 Cl at 2.49–2.55 Å
Ti ×4; neighbours 6 Cl at 2.35–2.59 Å
Ti ×8; neighbours 6 Cl at 2.35–2.61 Å, 1 Ti at 2.78 Å
Cl ×4; neighbours 2 Ti at 2.35 Å
Cl ×4; neighbours 3 Ti at 2.49–2.61 Å
Cl ×4; neighbours 3 Ti at 2.59 Å
Cl ×4; neighbours 3 Ti at 2.39–2.41 Å
Cl ×8; neighbours 3 Ti at 2.54–2.57 Å
Cl ×8; neighbours 2 Ti at 2.35 Å
Volume 483.5 Å³ per formula unit, formation energy -4041 kJ/mol